# Crystal structure (calculated, ±0.7 kcal/mol per atom)

### Cs2Mo2O11
Space group P-1 (No. 2), 30 atoms in the conventional cell
Cell: a = 7.732 Å, b = 8.721 Å, c = 8.870 Å, α = 64.79 °, β = 67.99 °, γ = 81.44 °
Cs ×2 at 0.7249 0.4226 0.8450; neighbours 12 O at 2.99–3.75 Å
Cs ×2 at 0.3176 0.1352 0.7257; neighbours 15 O at 3.05–4.00 Å
Mo ×2 at 0.2092 0.6228 0.6869; neighbours 7 O at 1.69–2.39 Å
Mo ×2 at 0.1629 0.0788 0.2644; neighbours 7 O at 1.69–2.53 Å
O ×2 at 0.3781 0.1586 0.1228; neighbours 1 Mo at 1.69 Å, 4 Cs at 3.26–3.81 Å
O ×2 at 0.4461 0.6834 0.6784; neighbours 1 O at 1.47 Å, 1 Mo at 1.95 Å, 3 Cs at 3.13–3.65 Å
O ×2 at 0.3453 0.5669 0.4838; neighbours 1 O at 1.48 Å, 1 Mo at 1.94 Å, 3 Cs at 3.12–3.44 Å
O ×2 at 0.9558 0.9321 0.8871; neighbours 1 O at 1.47 Å, 1 Mo at 1.93 Å, 2 Cs at 3.05–3.13 Å
O ×2 at 0.1254 0.9045 0.1986; neighbours 1 O at 1.47 Å, 1 Mo at 1.94 Å, 3 Cs at 3.04–3.59 Å
O ×2 at 0.8326 0.5693 0.1419; neighbours 1 Mo at 1.69 Å, 3 Cs at 3.17–3.75 Å
O ×2 at 0.0383 0.2829 0.2545; neighbours 2 Mo at 1.88–1.94 Å, 1 Cs at 3.00 Å
O ×2 at 0.1543 0.0377 0.5075; neighbours 1 O at 1.47 Å, 2 Mo at 2.01–2.53 Å, 1 Cs at 3.10 Å
O ×2 at 0.2446 0.8997 0.4527; neighbours 1 O at 1.47 Å, 2 Mo at 1.98–2.39 Å, 2 Cs at 3.19–4.00 Å
O ×2 at 0.8570 0.4194 0.4838; neighbours 1 O at 1.48 Å, 1 Mo at 1.95 Å, 3 Cs at 2.99–3.81 Å
O ×2 at 0.2875 0.7617 0.7746; neighbours 1 O at 1.47 Å, 1 Mo at 1.95 Å, 2 Cs at 3.03–3.13 Å
Volume 250.9 Å³ per formula unit, formation energy -503 kcal/mol


# Crystal structures (±0.04 eV/atom)

### CsMo3Si2P6O25
Space group C2 (No. 5), 148 atoms in the conventional cell
Cell: a = 8.248 Å, b = 14.226 Å, c = 17.577 Å, β = 90.40 °
Cs ×2 at 0.5000 0.8270 0.0000; neighbours 14 O at 3.18–4.00 Å
Cs ×2 at 0.5000 0.1726 0.5000; neighbours 16 O at 3.18–4.03 Å
Si ×4 at 0.5000 0.4992 0.8379; neighbours 4 O at 1.58–1.61 Å
Si ×4 at 0.9977 0.9998 0.6578; neighbours 4 O at 1.58–1.62 Å
Mo ×4 at 0.4997 0.8347 0.7700; neighbours 6 O at 2.06–2.08 Å
Mo ×4 at 0.5021 0.1668 0.7293; neighbours 6 O at 1.99–2.05 Å
Mo ×2 at 0.5000 0.1668 0.0000; neighbours 6 O at 1.99–2.03 Å
Mo ×2 at 0.5000 0.8316 0.5000; neighbours 6 O at 1.99–2.04 Å
P ×4 at 0.3564 0.0239 0.8605; neighbours 4 O at 1.50–1.57 Å
P ×4 at 0.6448 0.9769 0.6384; neighbours 4 O at 1.51–1.58 Å
P ×4 at 0.7862 0.1657 0.8589; neighbours 4 O at 1.50–1.58 Å
P ×4 at 0.6404 0.3095 0.1395; neighbours 4 O at 1.50–1.58 Å
P ×4 at 0.2116 0.8360 0.6400; neighbours 4 O at 1.51–1.58 Å
P ×4 at 0.3611 0.6890 0.3599; neighbours 4 O at 1.50–1.58 Å
O ×4 at 0.3468 0.0962 0.7968; neighbours 1 P at 1.52 Å, 1 Mo at 2.02 Å
O ×4 at 0.6623 0.9066 0.7021; neighbours 1 P at 1.51 Å, 1 Mo at 2.07 Å
O ×4 at 0.6851 0.1222 0.7941; neighbours 1 P at 1.54 Å, 1 Mo at 1.99 Å
O ×4 at 0.5207 0.2801 0.2002; neighbours 1 P at 1.52 Å, 1 Mo at 2.04 Å
O ×4 at 0.3082 0.8815 0.7030; neighbours 1 P at 1.51 Å, 1 Mo at 2.07 Å
O ×4 at 0.4816 0.7178 0.3003; neighbours 1 P at 1.50 Å, 1 Mo at 2.08 Å
O ×4 at 0.3933 0.0680 0.9374; neighbours 1 P at 1.52 Å, 1 Mo at 1.99 Å, 1 Cs at 3.70 Å
O ×4 at 0.6002 0.9333 0.5622; neighbours 1 P at 1.52 Å, 1 Mo at 1.99 Å, 1 Cs at 3.67 Å
O ×4 at 0.7007 0.1647 0.9341; neighbours 1 P at 1.50 Å, 1 Mo at 2.03 Å, 1 Cs at 3.57 Å
O ×4 at 0.6059 0.2667 0.0616; neighbours 1 P at 1.52 Å, 1 Mo at 1.99 Å, 1 Cs at 3.54 Å
O ×4 at 0.2963 0.8281 0.5647; neighbours 1 P at 1.51 Å, 1 Mo at 2.04 Å, 1 Cs at 3.48 Å
O ×4 at 0.3869 0.7337 0.4377; neighbours 1 P at 1.52 Å, 1 Mo at 2.00 Å, 1 Cs at 3.49 Å
O ×4 at 0.9977 0.9984 0.7479; neighbours 2 Si at 1.58 Å
O ×4 at 0.3475 0.7625 0.8415; neighbours 1 P at 1.50 Å, 1 Mo at 2.06 Å, 1 Cs at 3.18 Å
O ×4 at 0.6455 0.2387 0.6603; neighbours 1 P at 1.53 Å, 1 Mo at 1.99 Å, 1 Cs at 3.20 Å
O ×4 at 0.6849 0.7915 0.8410; neighbours 1 P at 1.50 Å, 1 Mo at 2.06 Å, 1 Cs at 3.23 Å
O ×4 at 0.5272 0.9449 0.1542; neighbours 1 P at 1.50 Å, 1 Mo at 2.07 Å, 1 Cs at 3.19 Å
O ×4 at 0.3139 0.2054 0.6637; neighbours 1 P at 1.52 Å, 1 Mo at 2.00 Å, 1 Cs at 3.30 Å
O ×4 at 0.4695 0.0576 0.3457; neighbours 1 P at 1.51 Å, 1 Mo at 2.05 Å, 1 Cs at 3.18 Å
O ×4 at 0.4379 0.5993 0.8695; neighbours 1 P at 1.58 Å, 1 Si at 1.61 Å, 1 Cs at 4.00 Å
O ×4 at 0.5581 0.3998 0.6245; neighbours 1 P at 1.58 Å, 1 Si at 1.62 Å, 1 Cs at 3.93 Å
O ×4 at 0.8841 0.9185 0.8724; neighbours 1 P at 1.58 Å, 1 Si at 1.61 Å
O ×4 at 0.8184 0.9814 0.1304; neighbours 1 P at 1.57 Å, 1 Si at 1.61 Å
O ×4 at 0.1179 0.0804 0.6259; neighbours 1 P at 1.58 Å, 1 Si at 1.62 Å
O ×4 at 0.1816 0.0210 0.3752; neighbours 1 P at 1.58 Å, 1 Si at 1.61 Å, 1 Cs at 4.03 Å
Volume 515.6 Å³ per formula unit, formation energy -2.478 eV/atom

### Cs3PrMo3O12
Space group Pnma (No. 62), 76 atoms in the conventional cell
Cell: a = 9.168 Å, b = 6.322 Å, c = 25.583 Å
Cs ×4 at 0.0236 0.2500 0.5929; neighbours 12 O at 3.04–3.93 Å
Cs ×4 at 0.0949 0.2500 0.1829; neighbours 9 O at 2.98–3.52 Å
Cs ×4 at 0.1975 0.2500 0.7602; neighbours 10 O at 3.08–4.04 Å
Pr ×4 at 0.3140 0.2500 0.4597; neighbours 7 O at 2.34–2.48 Å
Mo ×4 at 0.1078 0.2500 0.3253; neighbours 4 O at 1.76–1.80 Å
Mo ×4 at 0.2610 0.2500 0.0264; neighbours 4 O at 1.73–1.78 Å
Mo ×4 at 0.4808 0.2500 0.6025; neighbours 4 O at 1.75–1.77 Å
O ×4 at 0.2764 0.2500 0.2923; neighbours 1 Mo at 1.76 Å, 4 Cs at 2.99–3.27 Å
O ×4 at 0.3384 0.2500 0.5562; neighbours 1 Mo at 1.76 Å, 1 Pr at 2.48 Å, 1 Cs at 3.04 Å
O ×4 at 0.1344 0.2500 0.3949; neighbours 1 Mo at 1.80 Å, 1 Pr at 2.34 Å, 2 Cs at 3.49 Å
O ×4 at 0.2997 0.2500 0.0927; neighbours 1 Mo at 1.73 Å, 3 Cs at 2.98–3.55 Å
O ×8 at 0.1644 0.9757 0.4947; neighbours 1 Mo at 1.78 Å, 1 Pr at 2.39 Å, 2 Cs at 3.17–3.31 Å
O ×4 at 0.0695 0.2500 0.0158; neighbours 1 Mo at 1.78 Å, 1 Pr at 2.43 Å
O ×8 at 0.4111 0.9820 0.4022; neighbours 1 Mo at 1.77 Å, 1 Pr at 2.41 Å, 2 Cs at 3.23–4.04 Å
O ×8 at 0.0149 0.4796 0.3049; neighbours 1 Mo at 1.76 Å, 4 Cs at 3.08–3.52 Å
O ×4 at 0.4023 0.2500 0.6649; neighbours 1 Mo at 1.75 Å, 5 Cs at 3.08–3.93 Å
Volume 370.7 Å³ per formula unit, formation energy -2.436 eV/atom

### CsRbMo3O10
Space group P-1 (No. 2), 30 atoms in the conventional cell
Cell: a = 8.264 Å, b = 8.437 Å, c = 8.446 Å, α = 63.53 °, β = 85.42 °, γ = 74.13 °
Cs ×2 at 0.3080 0.7301 0.0872; neighbours 12 O at 3.04–3.93 Å
Rb ×2 at 0.1543 0.4768 0.7265; neighbours 9 O at 2.76–3.54 Å
Mo ×2 at 0.5512 0.1954 0.4606; neighbours 6 O at 1.70–2.51 Å
Mo ×2 at 0.0332 0.0662 0.6429; neighbours 6 O at 1.73–2.36 Å
Mo ×2 at 0.2312 0.1578 0.1926; neighbours 6 O at 1.71–2.32 Å
O ×2 at 0.0498 0.0889 0.1347; neighbours 2 Mo at 1.92–1.95 Å, 2 Cs at 3.23–3.36 Å
O ×2 at 0.0265 0.1505 0.3980; neighbours 3 Mo at 1.86–2.32 Å, 1 Rb at 2.82 Å
O ×2 at 0.4045 0.0960 0.3716; neighbours 3 Mo at 1.96–2.16 Å
O ×2 at 0.7384 0.1315 0.6067; neighbours 3 Mo at 1.86–2.36 Å, 1 Cs at 3.24 Å, 1 Rb at 3.54 Å
O ×2 at 0.3583 0.1327 0.0309; neighbours 1 Mo at 1.71 Å, 1 Rb at 3.04 Å, 2 Cs at 3.20–3.35 Å
O ×2 at 0.7528 0.0288 0.3111; neighbours 2 Mo at 1.73–2.51 Å, 1 Cs at 3.05 Å
O ×2 at 0.5805 0.3709 0.2625; neighbours 1 Mo at 1.72 Å, 1 Rb at 2.85 Å, 2 Cs at 3.04–3.42 Å
O ×2 at 0.1655 0.3922 0.1178; neighbours 1 Mo at 1.72 Å, 2 Rb at 3.01–3.06 Å, 1 Cs at 3.27 Å
O ×2 at 0.0137 0.7297 0.3405; neighbours 1 Mo at 1.73 Å, 2 Rb at 2.76–3.10 Å, 1 Cs at 3.11 Å
O ×2 at 0.3992 0.3036 0.5546; neighbours 1 Mo at 1.70 Å, 1 Rb at 2.85 Å, 2 Cs at 3.89–3.93 Å
Volume 253.2 Å³ per formula unit, formation energy -2.144 eV/atom

### CsTbMo2O8
Space group C2/c (No. 15), 48 atoms in the conventional cell
Cell: a = 10.654 Å, b = 10.502 Å, c = 7.685 Å, β = 130.56 °
Cs ×4 at 0.0000 0.1938 0.2500; neighbours 14 O at 2.87–3.94 Å
Tb ×4 at 0.0000 0.7685 0.2500; neighbours 8 O at 2.29–2.65 Å
Mo ×8 at 0.8072 0.5018 0.2668; neighbours 6 O at 1.74–2.39 Å
O ×8 at 0.8153 0.4290 0.0709; neighbours 2 Mo at 1.74–2.39 Å, 2 Cs at 2.87–2.89 Å
O ×8 at 0.2694 0.6580 0.3690; neighbours 1 Mo at 1.83 Å, 2 Tb at 2.42–2.65 Å, 2 Cs at 3.15–3.94 Å
O ×8 at 0.0252 0.6071 0.4706; neighbours 2 Mo at 1.97–2.08 Å, 1 Tb at 2.29 Å, 1 Cs at 3.13 Å
O ×8 at 0.6327 0.4250 0.2020; neighbours 1 Mo at 1.78 Å, 1 Tb at 2.35 Å, 2 Cs at 3.04–3.28 Å
Volume 163.3 Å³ per formula unit, formation energy -2.550 eV/atom

### Cs2Mo3TeO12
Space group P6_3 (No. 173), 36 atoms in the conventional cell
Cell: a = 7.385 Å, c = 12.081 Å
Cs ×2 at 0.3333 0.6667 0.7366; neighbours 15 O at 3.02–3.81 Å
Cs ×2 at 0.3333 0.6667 0.0962; neighbours 18 O at 3.07–3.97 Å
Te ×2 at 0.0000 0.0000 0.6572; neighbours 3 O at 1.87 Å
Mo ×6 at 0.6604 0.7945 0.3957; neighbours 6 O at 1.72–2.16 Å
O ×6 at 0.4542 0.5424 0.3550; neighbours 2 Mo at 1.79–2.13 Å, 3 Cs at 3.05–3.97 Å
O ×6 at 0.8741 0.7491 0.4085; neighbours 2 Mo at 1.78–2.16 Å, 2 Cs at 3.37–3.50 Å
O ×6 at 0.1170 0.8584 0.2297; neighbours 1 Te at 1.87 Å, 1 Mo at 2.10 Å, 3 Cs at 3.07–3.81 Å
O ×6 at 0.6055 0.8115 0.5328; neighbours 1 Mo at 1.72 Å, 3 Cs at 3.02–3.85 Å
Volume 285.3 Å³ per formula unit, formation energy -1.994 eV/atom
Same arrangement of atoms: Cs2W3SeO12, Cs2Mo3SeO12

### CsTmMo2O8
Space group P2/c (No. 13), 24 atoms in the conventional cell
Cell: a = 9.421 Å, b = 5.007 Å, c = 7.874 Å, β = 92.11 °
Cs ×2 at 0.0000 0.5399 0.7500; neighbours 10 O at 3.07–3.62 Å
Tm ×2 at 0.5000 0.4993 0.7500; neighbours 8 O at 2.26–2.41 Å
Mo ×4 at 0.3068 0.0246 0.4913; neighbours 5 O at 1.71–2.65 Å
O ×4 at 0.1400 0.1132 0.9818; neighbours 1 Mo at 1.71 Å, 3 Cs at 3.07–3.62 Å
O ×4 at 0.3129 0.2409 0.3128; neighbours 1 Mo at 1.78 Å, 1 Tm at 2.26 Å, 1 Cs at 3.17 Å
O ×4 at 0.4382 0.2499 0.9970; neighbours 2 Mo at 1.85–2.65 Å, 2 Tm at 2.40 Å
O ×4 at 0.3116 0.2426 0.6692; neighbours 1 Mo at 1.78 Å, 1 Tm at 2.26 Å, 1 Cs at 3.37 Å
Volume 185.6 Å³ per formula unit, formation energy -2.577 eV/atom

### Cs2UMoO7
Space group Pbcm (No. 57), 132 atoms in the conventional cell
Cell: a = 12.394 Å, b = 11.827 Å, c = 17.809 Å
Cs ×4 at 0.4894 0.3683 0.7500; neighbours 11 O at 2.95–3.93 Å
Cs ×4 at 0.9537 0.3608 0.7500; neighbours 11 O at 3.01–3.75 Å
Cs ×8 at 0.5166 0.1370 0.5888; neighbours 10 O at 2.92–3.68 Å
Cs ×8 at 0.9932 0.6246 0.9101; neighbours 10 O at 2.92–3.86 Å
U ×4 at 0.2634 0.1364 0.7500; neighbours 6 O at 1.84–2.35 Å
U ×8 at 0.7584 0.6257 0.0811; neighbours 6 O at 1.83–2.37 Å
Mo ×4 at 0.7480 0.0918 0.7500; neighbours 4 O at 1.74–1.80 Å
Mo ×8 at 0.2451 0.5937 0.0819; neighbours 4 O at 1.73–1.80 Å
O ×8 at 0.1018 0.3786 0.8832; neighbours 1 U at 1.85 Å, 4 Cs at 3.01–3.86 Å
O ×4 at 0.1128 0.8911 0.2500; neighbours 1 Mo at 1.74 Å, 4 Cs at 3.09–3.54 Å
O ×8 at 0.7787 0.4956 0.8382; neighbours 1 Mo at 1.80 Å, 1 U at 2.35 Å, 2 Cs at 3.12–3.32 Å
O ×8 at 0.1756 0.7188 0.0961; neighbours 1 Mo at 1.73 Å, 2 Cs at 2.92–3.31 Å
O ×8 at 0.6213 0.6136 0.0435; neighbours 1 U at 1.83 Å, 4 Cs at 2.92–3.93 Å
O ×8 at 0.2966 0.2473 0.1618; neighbours 2 U at 2.13–2.14 Å, 2 Cs at 3.17–3.32 Å
O ×8 at 0.2948 0.5141 0.8318; neighbours 1 Mo at 1.80 Å, 1 U at 2.36 Å, 2 Cs at 3.09–3.30 Å
O ×8 at 0.8089 0.0232 0.4997; neighbours 1 Mo at 1.80 Å, 1 U at 2.37 Å, 2 Cs at 3.17–3.29 Å
O ×8 at 0.6178 0.1216 0.0726; neighbours 1 Mo at 1.74 Å, 4 Cs at 3.13–3.54 Å
O ×4 at 0.5922 0.5935 0.7500; neighbours 1 U at 1.86 Å, 4 Cs at 2.95–3.40 Å
O ×4 at 0.8815 0.8310 0.2500; neighbours 1 U at 1.84 Å, 4 Cs at 3.05–3.75 Å
O ×4 at 0.6839 0.2777 0.2500; neighbours 1 Mo at 1.74 Å, 4 Cs at 2.97–3.72 Å
O ×4 at 0.8063 0.7500 0.5000; neighbours 2 U at 2.15 Å, 2 Cs at 3.18 Å
Volume 217.6 Å³ per formula unit, formation energy -2.646 eV/atom

### CsVMo2O8
Space group P-3m1 (No. 164), 12 atoms in the conventional cell
Cell: a = 5.695 Å, c = 7.843 Å
Cs ×1 at 0.0000 0.0000 0.5000; neighbours 12 O at 3.19–3.32 Å
V ×1 at 0.0000 0.0000 0.0000; neighbours 6 O at 1.98 Å
Mo ×2 at 0.3333 0.6667 0.7812; neighbours 4 O at 1.72–1.78 Å
O ×2 at 0.6667 0.3333 0.4384; neighbours 1 Mo at 1.72 Å, 3 Cs at 3.32 Å
O ×6 at 0.1622 0.3244 0.8515; neighbours 1 Mo at 1.78 Å, 1 V at 1.98 Å, 1 Cs at 3.19 Å
Volume 220.3 Å³ per formula unit, formation energy -2.207 eV/atom
Same arrangement of atoms: CsTmW2O8, CsYMo2O8